# Relaxed crystal structures (computed, ±0.05 eV per atom)

B4C
Space group R-3m (No. 166), 45 atoms in the conventional cell
Cell: a = 7.389 Å, c = 8.749 Å
B ×18 at 0.8839 0.1161 0.7297; neighbours 1 C at 1.64 Å, 2 B at 1.70 Å
B ×18 at 0.2531 0.7469 0.5847; neighbours 5 B at 1.71–1.78 Å
C ×6 at 0.0000 0.0000 0.3506; neighbours 1 C at 1.31 Å, 3 B at 1.64 Å
C ×3 at 0.0000 0.0000 0.5000; neighbours 2 C at 1.31 Å
Volume 46.0 Å³ per formula unit, formation energy 4.07 eV per formula unit

B4C
Space group Cm (No. 8), 30 atoms in the conventional cell
Cell: a = 8.741 Å, b = 5.584 Å, c = 5.035 Å, β = 118.81 °
B ×2 at 0.5082 0.0000 0.1621; neighbours 1 C at 1.65 Å, 5 B at 1.80–1.83 Å
B ×4 at 0.3367 0.8389 0.5152; neighbours 5 B at 1.73–1.80 Å, 1 C at 1.76 Å
B ×4 at 0.6687 0.1626 0.4954; neighbours 6 B at 1.73–1.83 Å
B ×2 at 0.6933 0.0000 0.8196; neighbours 2 C at 1.58–1.73 Å, 4 B at 1.76–1.79 Å
B ×2 at 0.3101 0.0000 0.1881; neighbours 1 C at 1.60 Å, 5 B at 1.74–1.80 Å
B ×4 at 0.4424 0.7457 0.3055; neighbours 1 C at 1.61 Å, 5 B at 1.74–1.81 Å
B ×4 at 0.5608 0.2567 0.7007; neighbours 2 C at 1.61–1.76 Å, 4 B at 1.75–1.80 Å
B ×2 at 0.9992 0.0000 0.0108; neighbours 2 C at 1.43 Å
C ×2 at 0.4971 0.0000 0.8248; neighbours 6 B at 1.65–1.76 Å
C ×2 at 0.8754 0.0000 0.1189; neighbours 4 B at 1.43–1.61 Å
C ×2 at 0.1208 0.0000 0.8960; neighbours 4 B at 1.43–1.61 Å
Volume 35.9 Å³ per formula unit, formation energy -0.64 eV per formula unit

CaB2C6
Space group Fmm2 (No. 42), 36 atoms in the conventional cell
Cell: a = 5.142 Å, b = 8.782 Å, c = 9.005 Å
Ca ×4 at 0.0000 0.0000 0.9974; neighbours 10 C at 2.63–2.66 Å, 2 B at 2.70 Å
B ×8 at 0.5000 0.7583 0.8342; neighbours 3 C at 1.51–1.54 Å, 1 Ca at 2.70 Å
C ×8 at 0.2500 0.7500 0.5824; neighbours 3 C at 1.45–1.48 Å, 2 Ca at 2.66 Å
C ×8 at 0.2500 0.2500 0.9216; neighbours 1 C at 1.45 Å, 2 B at 1.51 Å, 2 Ca at 2.63 Å
C ×8 at 0.0000 0.2515 0.6630; neighbours 2 C at 1.48 Å, 1 B at 1.54 Å, 1 Ca at 2.64 Å
Volume 101.7 Å³ per formula unit, formation energy -1.73 eV per formula unit

Ca5BC4Cl3
Space group Cmcm (No. 63), 52 atoms in the conventional cell
Cell: a = 3.847 Å, b = 13.851 Å, c = 18.581 Å
Ca ×4 at 0.0000 0.1559 0.2500; neighbours 2 B at 2.56 Å, 4 C at 2.80 Å, 4 Cl at 2.84–3.57 Å
Ca ×8 at 0.0000 0.3600 0.5634; neighbours 3 C at 2.38–2.54 Å, 3 Cl at 2.84–2.93 Å
Ca ×8 at 0.0000 0.0543 0.6402; neighbours 4 C at 2.49–2.83 Å, 3 Cl at 2.80–3.08 Å, 2 B at 3.06 Å
B ×4 at 0.0000 0.4656 0.7500; neighbours 2 C at 1.45 Å, 6 Ca at 2.56–3.06 Å
C ×8 at 0.0000 0.0422 0.0121; neighbours 1 C at 1.25 Å, 4 Ca at 2.54–2.83 Å
C ×8 at 0.0000 0.4490 0.6731; neighbours 1 B at 1.45 Å, 5 Ca at 2.38–2.80 Å
Cl ×8 at 0.0000 0.2884 0.0851; neighbours 6 Ca at 2.84–3.57 Å
Cl ×4 at 0.0000 0.1931 0.7500; neighbours 4 Ca at 2.80–2.84 Å
Volume 247.5 Å³ per formula unit, formation energy -14.91 eV per formula unit

Ca3BCNCl2
Space group Pnma (No. 62), 32 atoms in the conventional cell
Cell: a = 13.869 Å, b = 3.820 Å, c = 11.116 Å
Ca ×4 at 0.3660 0.2500 0.5702; neighbours 2 N at 2.36 Å, 1 C at 2.55 Å, 3 Cl at 2.87–2.92 Å
Ca ×4 at 0.8082 0.2500 0.2962; neighbours 1 N at 2.37 Å, 2 C at 2.58 Å, 3 Cl at 2.87–3.00 Å
Ca ×4 at 0.9027 0.7500 0.6417; neighbours 2 C at 2.53 Å, 4 Cl at 2.79–2.92 Å
B ×4 at 0.2425 0.7500 0.4032; neighbours 1 N at 1.35 Å, 1 C at 1.45 Å
C ×4 at 0.2987 0.2500 0.7836; neighbours 1 B at 1.45 Å, 5 Ca at 2.53–2.58 Å
N ×4 at 0.7750 0.7500 0.9820; neighbours 1 B at 1.35 Å, 3 Ca at 2.36 Å
Cl ×4 at 0.4408 0.7500 0.1050; neighbours 5 Ca at 2.79–2.92 Å
Cl ×4 at 0.0148 0.7500 0.8595; neighbours 5 Ca at 2.87–3.00 Å
Volume 147.2 Å³ per formula unit, formation energy -12.50 eV per formula unit

Ca2MgH16B2C2O18
Space group P2_1/c (No. 14), 82 atoms in the conventional cell
Cell: a = 10.612 Å, b = 6.654 Å, c = 11.305 Å, β = 120.05 °
Ca ×4 at 0.5609 0.5065 0.2988; neighbours 8 O at 2.32–2.52 Å
Mg ×2 at 0.0000 0.5000 0.5000; neighbours 6 O at 2.01–2.09 Å
B ×4 at 0.7636 0.8026 0.5072; neighbours 4 O at 1.45–1.48 Å
H ×4 at 0.9209 0.3149 0.1017; neighbours 1 O at 0.97 Å
H ×4 at 0.2570 0.3934 0.1713; neighbours 1 O at 0.97 Å
H ×4 at 0.1995 0.0292 0.3281; neighbours 1 O at 0.97 Å
H ×4 at 0.0127 0.1811 0.3946; neighbours 1 O at 0.97 Å
H ×4 at 0.2636 0.4286 0.3863; neighbours 1 O at 0.97 Å
H ×4 at 0.4691 0.2478 0.4510; neighbours 1 O at 0.98 Å
H ×4 at 0.9292 0.1311 0.1839; neighbours 1 O at 0.97 Å
H ×4 at 0.6157 0.1390 0.4846; neighbours 1 O at 0.98 Å
C ×4 at 0.7510 0.2363 0.2735; neighbours 3 O at 1.28–1.30 Å
O ×4 at 0.6125 0.2188 0.2022; neighbours 1 C at 1.28 Å, 2 Ca at 2.32–2.40 Å
O ×4 at 0.8012 0.4037 0.3392; neighbours 1 C at 1.30 Å, 1 Mg at 2.08 Å, 1 Ca at 2.45 Å
O ×4 at 0.5291 0.2065 0.4118; neighbours 2 H at 0.98 Å, 2 Ca at 2.46–2.48 Å
O ×4 at 0.8348 0.0938 0.2792; neighbours 1 C at 1.28 Å
O ×4 at 0.9082 0.7286 0.5464; neighbours 1 H at 0.97 Å, 1 B at 1.45 Å, 1 Mg at 2.01 Å
O ×4 at 0.7733 0.9927 0.5775; neighbours 1 H at 0.97 Å, 1 B at 1.47 Å
O ×4 at 0.6789 0.6466 0.5297; neighbours 1 H at 0.97 Å, 1 B at 1.48 Å, 1 Ca at 2.45 Å
O ×4 at 0.9724 0.3121 0.6331; neighbours 2 H at 0.97 Å, 1 Mg at 2.09 Å
O ×4 at 0.6784 0.8375 0.3580; neighbours 1 H at 0.97 Å, 1 B at 1.48 Å, 2 Ca at 2.45–2.52 Å
Volume 345.5 Å³ per formula unit, formation energy -72.79 eV per formula unit

Ca4MgB4C2O18
Space group C2 (No. 5), 58 atoms in the conventional cell
Cell: a = 18.022 Å, b = 8.339 Å, c = 4.394 Å, β = 103.66 °
Ca ×4 at 0.6563 0.2559 0.1716; neighbours 8 O at 2.31–2.87 Å
Ca ×4 at 0.6607 0.7416 0.1708; neighbours 8 O at 2.30–2.79 Å
Mg ×2 at 0.0000 0.0069 0.0000; neighbours 6 O at 2.03–2.08 Å
B ×2 at 0.5000 0.2628 0.5000; neighbours 4 O at 1.46 Å
B ×2 at 0.5000 0.7437 0.5000; neighbours 4 O at 1.44–1.48 Å
B ×4 at 0.5929 0.5014 0.6388; neighbours 4 O at 1.40–1.51 Å
C ×4 at 0.6947 0.9974 0.7675; neighbours 3 O at 1.27–1.29 Å
O ×4 at 0.6033 0.5005 0.3325; neighbours 1 B at 1.40 Å, 1 Mg at 2.08 Å, 2 Ca at 2.43 Å
O ×4 at 0.5514 0.3607 0.7382; neighbours 2 B at 1.47–1.51 Å, 1 Mg at 2.04 Å, 1 Ca at 2.50 Å
O ×4 at 0.5530 0.6459 0.7347; neighbours 2 B at 1.48–1.51 Å, 1 Mg at 2.03 Å, 1 Ca at 2.51 Å
O ×4 at 0.5389 0.1644 0.3118; neighbours 1 B at 1.46 Å, 1 Ca at 2.46 Å
O ×4 at 0.5550 0.8335 0.3780; neighbours 1 B at 1.44 Å, 1 Ca at 2.42 Å
O ×4 at 0.7130 0.1324 0.6609; neighbours 1 C at 1.29 Å, 3 Ca at 2.39–2.87 Å
O ×4 at 0.7161 0.8616 0.6751; neighbours 1 C at 1.29 Å, 3 Ca at 2.41–2.79 Å
O ×4 at 0.6708 0.4993 0.8315; neighbours 1 B at 1.46 Å, 2 Ca at 2.54–2.57 Å
O ×4 at 0.6562 0.9987 0.9757; neighbours 1 C at 1.27 Å, 2 Ca at 2.30 Å
Volume 320.8 Å³ per formula unit, formation energy -65.66 eV per formula unit

Ca4Mn3B3CO15
Space group P6_3 (No. 173), 52 atoms in the conventional cell
Cell: a = 10.571 Å, c = 5.862 Å
Ca ×6 at 0.8682 0.1700 0.6792; neighbours 7 O at 2.31–2.71 Å
Ca ×2 at 0.3333 0.6667 0.1821; neighbours 9 O at 2.34–2.59 Å
Mn ×6 at 0.4996 0.9993 0.4301; neighbours 6 O at 1.87–2.24 Å
B ×6 at 0.7819 0.2315 0.1799; neighbours 3 O at 1.38 Å
C ×2 at 0.0000 0.0000 0.9988; neighbours 3 O at 1.28 Å
O ×6 at 0.1712 0.6964 0.4737; neighbours 1 B at 1.38 Å, 1 Mn at 1.97 Å, 2 Ca at 2.39–2.55 Å
O ×6 at 0.9488 0.0875 0.0030; neighbours 1 C at 1.28 Å, 3 Ca at 2.41–2.71 Å
O ×6 at 0.3163 0.9164 0.6820; neighbours 1 B at 1.38 Å, 2 Mn at 2.23 Å, 1 Ca at 2.36 Å
O ×6 at 0.4719 0.3788 0.6795; neighbours 2 Mn at 1.87 Å, 2 Ca at 2.31–2.34 Å
O ×6 at 0.4709 0.1679 0.3863; neighbours 1 B at 1.38 Å, 1 Mn at 1.97 Å, 2 Ca at 2.37–2.59 Å
Volume 283.6 Å³ per formula unit, formation energy -71.39 eV per formula unit